## Crystal structures (calculated, machine-learned potential, ±3 kJ/mol per atom)

### Tl2Br3
Space group C2/c (No. 15), 320 atoms in the conventional cell
Cell: a = 26.571 Å, b = 15.146 Å, c = 26.929 Å, β = 108.37 °
Tl ×8; neighbours 8 Br at 3.15–3.73 Å
Tl ×8; neighbours 8 Br at 3.24–3.74 Å
Tl ×8; neighbours 8 Br at 3.21–3.66 Å
Tl ×8; neighbours 7 Br at 3.28–3.60 Å
Tl ×8; neighbours 8 Br at 3.19–3.60 Å
Tl ×8; neighbours 8 Br at 3.31–3.60 Å
Tl ×8; neighbours 8 Br at 3.27–3.53 Å
Tl ×8; neighbours 9 Br at 3.21–3.79 Å
Tl ×8; neighbours 8 Br at 3.21–3.68 Å
Tl ×8; neighbours 8 Br at 3.24–3.64 Å
Tl ×8; neighbours 7 Br at 3.12–3.55 Å
Tl ×4; neighbours 6 Br at 2.65–2.82 Å
Tl ×8; neighbours 6 Br at 2.68–2.79 Å
Tl ×8; neighbours 7 Br at 3.16–3.79 Å
Tl ×4; neighbours 6 Br at 2.69–2.77 Å
Tl ×4; neighbours 6 Br at 2.69–2.76 Å
Tl ×4; neighbours 6 Br at 2.71–2.74 Å
Tl ×4; neighbours 6 Br at 2.69–2.75 Å
Tl ×4; neighbours 6 Br at 2.57–3.24 Å
Br ×8; neighbours 5 Tl at 2.76–3.37 Å
Br ×8; neighbours 4 Tl at 2.57–3.51 Å
Br ×8; neighbours 5 Tl at 2.82–3.42 Å
Br ×8; neighbours 5 Tl at 2.70–3.53 Å
Br ×8; neighbours 5 Tl at 2.79–3.52 Å
Br ×8; neighbours 5 Tl at 2.75–3.52 Å
Br ×8; neighbours 5 Tl at 2.75–3.79 Å
Br ×8; neighbours 5 Tl at 2.65–3.79 Å
Br ×8; neighbours 5 Tl at 2.75–3.56 Å
Br ×8; neighbours 5 Tl at 2.74–3.39 Å
Br ×8; neighbours 5 Tl at 2.70–3.60 Å
Br ×8; neighbours 6 Tl at 2.72–3.74 Å
Br ×8; neighbours 5 Tl at 2.77–3.44 Å
Br ×8; neighbours 5 Tl at 2.78–3.38 Å
Br ×8; neighbours 5 Tl at 2.69–3.60 Å
Br ×8; neighbours 5 Tl at 2.71–3.64 Å
Br ×8; neighbours 4 Tl at 2.69–3.68 Å
Br ×8; neighbours 5 Tl at 2.69–3.73 Å
Br ×8; neighbours 4 Tl at 2.68–3.60 Å
Br ×8; neighbours 5 Tl at 3.16–3.24 Å
Br ×8; neighbours 6 Tl at 2.72–3.69 Å
Br ×8; neighbours 4 Tl at 2.65–3.66 Å
Br ×8; neighbours 5 Tl at 2.74–3.41 Å
Br ×8; neighbours 5 Tl at 2.71–3.57 Å
Volume 160.7 Å³ per formula unit, formation energy -364 kJ/mol

### Tl3Br
Space group P6_3/mmc (No. 194), 8 atoms in the conventional cell
Cell: a = 6.711 Å, c = 6.057 Å
Tl ×6; neighbours 4 Br at 3.36–3.59 Å
Br ×2; neighbours 12 Tl at 3.36–3.59 Å
Volume 118.1 Å³ per formula unit, formation energy -89 kJ/mol

### Tl3Br
Space group I4/mmm (No. 139), 8 atoms in the conventional cell
Cell: a = 4.605 Å, c = 11.091 Å
Tl ×4; neighbours 4 Br at 3.60 Å
Tl ×2; neighbours 4 Br at 3.26 Å
Br ×2; neighbours 12 Tl at 3.26–3.60 Å
Volume 117.6 Å³ per formula unit, formation energy -100 kJ/mol

### TlBr
Space group Cmcm (No. 63), 8 atoms in the conventional cell
Cell: a = 4.319 Å, b = 12.135 Å, c = 4.931 Å
Tl ×4; neighbours 7 Br at 3.08–3.69 Å
Br ×4; neighbours 7 Tl at 3.08–3.69 Å
Volume 64.6 Å³ per formula unit, formation energy -164 kJ/mol

## Crystal structures (±0.04 eV per atom)

TmBr3
Space group P6_3/mmc (No. 194), 8 atoms in the conventional cell
Cell: a = 9.629 Å, c = 3.686 Å
Tm ×2 at 0.3333 0.6667 0.7500; neighbours 6 Br at 2.78 Å
Br ×6 at 0.2089 0.4178 0.2500; neighbours 2 Tm at 2.78 Å
Volume 148.0 Å³ per formula unit, formation energy −8.07 eV per formula unit
Same arrangement of atoms: ErCl3

---

TmBr
Space group P6_3mc (No. 186), 4 atoms in the conventional cell
Cell: a = 3.598 Å, c = 9.839 Å
Tm ×2 at 0.3333 0.6667 0.3309; neighbours 4 Br at 2.82–2.95 Å
Br ×2 at 0.3333 0.6667 0.0441; neighbours 4 Tm at 2.82–2.95 Å
Volume 55.1 Å³ per formula unit, formation energy −2.32 eV per formula unit
Same arrangement of atoms: TiI, GdCl

---

UBr3
Space group P6_3/m (No. 176), 8 atoms in the conventional cell
Cell: a = 7.862 Å, c = 4.428 Å
U ×2 at 0.6667 0.3333 0.7500; neighbours 9 Br at 3.05–3.11 Å
Br ×6 at 0.6151 0.7004 0.7500; neighbours 3 U at 3.05–3.11 Å
Volume 118.5 Å³ per formula unit, formation energy −7.17 eV per formula unit
Same arrangement of atoms: UCl3, PuCl3, EuCl3, PrBr3

---

VBr3
Space group Pm (No. 6), 8 atoms in the conventional cell
Cell: a = 7.170 Å, b = 3.355 Å, c = 8.975 Å, β = 101.77 °
V ×1 at 0.2971 0.0000 0.7217; neighbours 6 Br at 2.55 Å
V ×1 at 0.6975 0.5000 0.2733; neighbours 6 Br at 2.55 Å
Br ×1 at 0.1005 0.5000 0.8377; neighbours 2 V at 2.55 Å
Br ×1 at 0.2526 0.5000 0.5039; neighbours 2 V at 2.55 Å
Br ×1 at 0.5611 0.5000 0.8251; neighbours 2 V at 2.56 Å
Br ×1 at 0.9024 0.0000 0.1657; neighbours 2 V at 2.55 Å
Br ×1 at 0.7565 0.0000 0.4932; neighbours 2 V at 2.56 Å
Br ×1 at 0.4324 0.0000 0.1795; neighbours 2 V at 2.55 Å
Volume 105.7 Å³ per formula unit, formation energy −3.82 eV per formula unit

---

VBr3
Space group P2_1/m (No. 11), 8 atoms in the conventional cell
Cell: a = 7.209 Å, b = 3.354 Å, c = 8.925 Å, β = 101.74 °
V ×2 at 0.3048 0.2500 0.2275; neighbours 6 Br at 2.55 Å
Br ×2 at 0.0998 0.7500 0.3346; neighbours 2 V at 2.55 Å
Br ×2 at 0.2487 0.7500 0.0071; neighbours 2 V at 2.55 Å
Br ×2 at 0.5687 0.7500 0.3235; neighbours 2 V at 2.55 Å
Volume 105.6 Å³ per formula unit, formation energy −3.82 eV per formula unit

---

W2Br5
Space group P2_1/c (No. 14), 56 atoms in the conventional cell
Cell: a = 9.072 Å, b = 10.786 Å, c = 17.924 Å, β = 104.17 °
W ×4 at 0.6517 0.2465 0.1110; neighbours 5 Br at 2.50–2.69 Å, 3 W at 2.53–2.86 Å
W ×4 at 0.9285 0.3060 0.1341; neighbours 3 W at 2.53–2.60 Å, 5 Br at 2.56–2.65 Å
W ×4 at 0.1532 0.6051 0.3061; neighbours 3 W at 2.53–2.60 Å, 5 Br at 2.57–2.66 Å
W ×4 at 0.8686 0.1073 0.0540; neighbours 5 Br at 2.56–2.73 Å, 3 W at 2.56–2.86 Å
Br ×4 at 0.1979 0.8234 0.2481; neighbours 3 W at 2.64–2.69 Å
Br ×4 at 0.4374 0.5650 0.3184; neighbours 2 W at 2.57 Å
Br ×4 at 0.7217 0.4563 0.0629; neighbours 2 W at 2.56 Å
Br ×4 at 0.8729 0.6794 0.2664; neighbours 2 W at 2.59 Å
Br ×4 at 0.8217 0.9024 0.1168; neighbours 2 W at 2.56 Å
Br ×4 at 0.5905 0.1498 0.9805; neighbours 2 W at 2.50–2.59 Å
Br ×4 at 0.9827 0.2943 0.0005; neighbours 2 W at 2.56 Å
Br ×4 at 0.1087 0.5025 0.1676; neighbours 2 W at 2.65 Å
Br ×4 at 0.4024 0.3461 0.1148; neighbours 1 W at 2.52 Å
Br ×4 at 0.1447 0.0228 0.0783; neighbours 2 W at 2.60–2.73 Å
Volume 212.6 Å³ per formula unit, formation energy −3.43 eV per formula unit

---

WBr5
Space group P-1 (No. 2), 12 atoms in the conventional cell
Cell: a = 6.336 Å, b = 6.895 Å, c = 9.451 Å, α = 108.59 °, β = 90.67 °, γ = 116.10 °
W ×2 at 0.8960 0.2854 0.7821; neighbours 6 Br at 2.41–2.67 Å
Br ×2 at 0.2544 0.6953 0.9544; neighbours 2 W at 2.66 Å
Br ×2 at 0.5511 0.9140 0.6571; neighbours 1 W at 2.41 Å
Br ×2 at 0.0686 0.3090 0.5581; neighbours 1 W at 2.41 Å
Br ×2 at 0.1294 0.1239 0.8553; neighbours 1 W at 2.41 Å
Br ×2 at 0.6929 0.5034 0.7593; neighbours 1 W at 2.42 Å
Volume 172.9 Å³ per formula unit, formation energy −2.83 eV per formula unit

---

WBr2
Space group Cmce (No. 64), 72 atoms in the conventional cell
Cell: a = 14.698 Å, b = 11.751 Å, c = 11.766 Å
W ×8 at 0.5000 0.0663 0.3566; neighbours 5 Br at 2.61–2.65 Å, 4 W at 2.63 Å
W ×8 at 0.5000 0.8564 0.4339; neighbours 5 Br at 2.61–2.65 Å, 4 W at 2.63 Å
W ×8 at 0.6265 0.5000 0.0000; neighbours 5 Br at 2.55–2.62 Å, 4 W at 2.63 Å
Br ×8 at 0.5000 0.6455 0.3542; neighbours 2 W at 2.65 Å
Br ×8 at 0.8000 0.5000 0.0000; neighbours 1 W at 2.55 Å
Br ×16 at 0.3744 0.2093 0.4226; neighbours 3 W at 2.61 Å
Br ×16 at 0.1253 0.5776 0.7091; neighbours 3 W at 2.61 Å
Volume 84.7 Å³ per formula unit, formation energy −1.57 eV per formula unit